# Crystal structure (calculated, ±3 kJ/mol per atom)

### Li4Cr3FeO8
Space group R-3m (No. 166), 48 atoms in the conventional cell
Cell: a = 5.805 Å, c = 14.325 Å
Li ×9 at 0.1667 0.8333 0.8333; neighbours 6 O at 2.13 Å
Li ×3 at 0.6667 0.3333 0.8333; neighbours 6 O at 2.11 Å
Cr ×9 at 0.8333 0.6667 0.6667; neighbours 6 O at 1.99 Å
Fe ×3 at 0.3333 0.6667 0.6667; neighbours 6 O at 2.01 Å
O ×6 at 0.3333 0.6667 0.9247; neighbours 3 Cr at 1.99 Å, 3 Li at 2.13 Å
O ×18 at 0.5017 0.4983 0.7427; neighbours 2 Cr at 1.99 Å, 1 Fe at 2.01 Å, 3 Li at 2.11–2.13 Å
Volume 139.3 Å³ per formula unit, formation energy −3547 kJ/mol